# Relaxed crystal structure (computed, machine-learned potential, ±0.05 eV per atom)

Sm2NiSn4
Space group Pnma (No. 62), 28 atoms in the conventional cell
Cell: a = 16.736 Å, b = 4.428 Å, c = 8.865 Å
Sm ×4 at 0.6468 0.7500 0.6071
Sm ×4 at 0.1478 0.7500 0.3636
Ni ×4 at 0.5626 0.2500 0.3544
Sn ×4 at 0.0096 0.7500 0.6083
Sn ×4 at 0.0092 0.2500 0.8707
Sn ×4 at 0.1735 0.2500 0.6275
Sn ×4 at 0.7118 0.2500 0.3708
Volume 164.2 Å³ per formula unit, formation energy -5.23 eV per formula unit

---

MgZn
Space group P6_3/mmc (No. 194), 12 atoms in the conventional cell
Cell: a = 5.286 Å, c = 8.936 Å
Mg ×4 at 0.6667 0.3333 0.9333; neighbours 7 Mg at 3.11–3.28 Å, 9 Zn at 3.11–3.20 Å
Mg ×2 at 0.0000 0.0000 0.0000; neighbours 6 Zn at 2.73 Å, 6 Mg at 3.11 Å
Zn ×6 at 0.1711 0.3422 0.7500; neighbours 4 Zn at 2.57–2.71 Å, 8 Mg at 2.73–3.20 Å
Volume 36.0 Å³ per formula unit, formation energy -0.10 eV per formula unit